## Crystal structures (computed, ±1.2 kcal/mol per atom)

### Ti3Ga
Space group Fm-3m (No. 225), 16 atoms in the conventional cell
Cell: a = 6.395 Å
Ti ×8 at 0.2500 0.2500 0.7500; neighbours 10 Ti at 2.77–3.20 Å, 4 Ga at 2.77 Å
Ti ×4 at 0.0000 0.5000 0.5000; neighbours 8 Ti at 2.77 Å, 6 Ga at 3.20 Å
Ga ×4 at 0.0000 0.5000 0.0000; neighbours 14 Ti at 2.77–3.20 Å
Volume 65.4 Å³ per formula unit, formation energy -17 kcal/mol
Same arrangement of atoms: Ca3Os, MgRe3, MgCe3, Rb3Zr

### Ti5Ga3
Space group P6_3/mcm (No. 193), 16 atoms in the conventional cell
Cell: a = 7.587 Å, c = 5.323 Å
Ti ×6 at 0.7626 0.0000 0.7500; neighbours 5 Ga at 2.62–2.92 Å, 10 Ti at 3.12–3.25 Å
Ti ×4 at 0.3333 0.6667 0.0000; neighbours 8 Ti at 2.66–3.25 Å, 6 Ga at 2.68 Å
Ga ×6 at 0.3959 0.0000 0.7500; neighbours 9 Ti at 2.62–2.92 Å
Volume 132.7 Å³ per formula unit, formation energy -82 kcal/mol
Same arrangement of atoms: Dy5Pb3, Y5Si3, Sm5Ge3, Tb5Si3

### TiGa
Space group P4/mmm (No. 123), 2 atoms in the conventional cell
Cell: a = 2.804 Å, c = 3.964 Å
Ti ×1 at 0.0000 0.0000 0.5000; neighbours 8 Ga at 2.80 Å, 10 Ti at 2.80–3.96 Å
Ga ×1 at 0.5000 0.5000 0.0000; neighbours 8 Ti at 2.80 Å, 4 Ga at 2.80 Å
Volume 31.2 Å³ per formula unit, formation energy -24 kcal/mol
Same arrangement of atoms: ThIn

### Ti2Ga
Space group F-43m (No. 216), 12 atoms in the conventional cell
Cell: a = 6.237 Å
Ti ×4 at 0.7500 0.2500 0.2500; neighbours 4 Ga at 2.70 Å, 4 Ti at 2.70 Å
Ti ×4 at 0.0000 0.5000 0.5000; neighbours 4 Ti at 2.70 Å, 6 Ga at 3.12 Å
Ga ×4 at 0.0000 0.5000 0.0000; neighbours 10 Ti at 2.70–3.12 Å
Volume 60.7 Å³ per formula unit, formation energy 39 kcal/mol
Same arrangement of atoms: Ti2Sn, Mn2Sb, Ti2In

### Ti3Ga
Space group I4/mmm (No. 139), 8 atoms in the conventional cell
Cell: a = 3.918 Å, c = 8.558 Å
Ti ×4 at 0.5000 0.0000 0.7500; neighbours 12 Ti at 2.77–3.92 Å, 4 Ga at 2.90 Å
Ti ×2 at 0.5000 0.5000 0.0000; neighbours 4 Ga at 2.77 Å, 12 Ti at 2.90–3.92 Å
Ga ×2 at 0.5000 0.5000 0.5000; neighbours 12 Ti at 2.77–2.90 Å
Volume 65.7 Å³ per formula unit, formation energy -30 kcal/mol
Same arrangement of atoms: Ho3Pb, Pm3Ag, Zr3Cd, Hf3Hg

### Ti2WGa
Space group Fm-3m (No. 225), 16 atoms in the conventional cell
Cell: a = 6.305 Å
Ti ×8 at 0.7500 0.7500 0.7500; neighbours 4 W at 2.73 Å, 4 Ga at 2.73 Å, 6 Ti at 3.15 Å
Ga ×4 at 0.0000 0.0000 0.5000; neighbours 8 Ti at 2.73 Å, 6 W at 3.15 Å
W ×4 at 0.0000 0.0000 0.0000; neighbours 8 Ti at 2.73 Å, 6 Ga at 3.15 Å
Volume 62.7 Å³ per formula unit, formation energy -21 kcal/mol
Same arrangement of atoms: LiLuIn2, HfNbRu2, LiCo2Si, Sc2RuZn

### ZrTi2Ga4
Space group I4/mmm (No. 139), 14 atoms in the conventional cell
Cell: a = 6.526 Å, c = 5.460 Å
Zr ×2 at 0.5000 0.5000 0.5000; neighbours 12 Ga at 2.80–3.28 Å, 8 Ti at 3.54 Å
Ti ×4 at 0.5000 0.0000 0.7500; neighbours 8 Ga at 2.73 Å, 2 Ti at 2.73 Å, 4 Zr at 3.54 Å
Ga ×8 at 0.3037 0.3037 0.0000; neighbours 4 Ga at 2.56–2.90 Å, 4 Ti at 2.73 Å, 3 Zr at 2.80–3.28 Å
Volume 116.3 Å³ per formula unit, formation energy -93 kcal/mol
Same arrangement of atoms: YTi2Ga4, DyTi2Ga4, ScV2Ga4, TbTi2Ga4

### Yb2TlGa
Space group Fm-3m (No. 225), 16 atoms in the conventional cell
Cell: a = 7.434 Å
Yb ×8 at 0.7500 0.7500 0.7500; neighbours 4 Ga at 3.22 Å, 4 Tl at 3.22 Å, 6 Yb at 3.72 Å
Tl ×4 at 0.0000 0.5000 0.0000; neighbours 8 Yb at 3.22 Å
Ga ×4 at 0.0000 0.0000 0.0000; neighbours 8 Yb at 3.22 Å
Volume 102.7 Å³ per formula unit, formation energy -46 kcal/mol
Same arrangement of atoms: Eu2HgGa, Pm2CdAl, LiGd2Tl, Gd2RhZn